Crystal structures (computed, machine-learned potential, ±0.03 eV/atom)

Li4MnCrO6
Space group C2/c (No. 15), 48 atoms in the conventional cell
Cell: a = 4.950 Å, b = 8.455 Å, c = 9.525 Å, β = 99.05 °
Li ×4 at 0.2500 0.7500 0.0000; neighbours 6 O at 2.02–2.13 Å
Li ×4 at 0.5000 0.7455 0.7500; neighbours 6 O at 2.01–2.08 Å
Li ×8 at 0.2360 0.9089 0.4984; neighbours 6 O at 2.01–2.24 Å
Mn ×4 at 0.5000 0.4169 0.7500; neighbours 6 O at 1.88–1.91 Å
Cr ×4 at 0.5000 0.9228 0.2500; neighbours 6 O at 1.85–1.95 Å
O ×8 at 0.3944 0.7502 0.3638; neighbours 1 Mn at 1.90 Å, 1 Cr at 1.94 Å, 4 Li at 2.02–2.09 Å
O ×8 at 0.3564 0.9302 0.8617; neighbours 1 Cr at 1.85 Å, 1 Mn at 1.91 Å, 4 Li at 2.04–2.24 Å
O ×8 at 0.1365 0.9296 0.1361; neighbours 1 Mn at 1.88 Å, 1 Cr at 1.95 Å, 4 Li at 2.01–2.13 Å
Volume 98.4 Å³ per formula unit, formation energy −2.221 eV/atom

ZnMo2O7
Space group P2_1 (No. 4), 20 atoms in the conventional cell
Cell: a = 5.258 Å, b = 6.660 Å, c = 8.231 Å, β = 107.65 °
Zn ×2 at 0.6079 0.0023 0.9619; neighbours 5 O at 1.94–2.13 Å
Mo ×2 at 0.5038 0.1360 0.3099; neighbours 5 O at 1.69–2.50 Å
Mo ×2 at 0.9842 0.6933 0.2775; neighbours 5 O at 1.74–2.40 Å
O ×2 at 0.1687 0.4289 0.7831; neighbours 2 Mo at 1.76–2.50 Å, 1 Zn at 2.13 Å
O ×2 at 0.5255 0.7114 0.9117; neighbours 1 Mo at 1.85 Å, 2 Zn at 1.99 Å
O ×2 at 0.2916 0.0424 0.7347; neighbours 1 Mo at 1.74 Å, 1 Zn at 2.11 Å
O ×2 at 0.6320 0.4011 0.6930; neighbours 2 Mo at 1.72–2.40 Å
O ×2 at 0.9003 0.1019 0.8861; neighbours 1 Mo at 1.75 Å, 1 Zn at 1.94 Å
O ×2 at 0.8206 0.1669 0.4936; neighbours 2 Mo at 1.86–1.89 Å
O ×2 at 0.2843 0.2907 0.3604; neighbours 1 Mo at 1.69 Å
Volume 137.3 Å³ per formula unit, formation energy −1.901 eV/atom

Sr2GdS3
Space group P4/mmm (No. 123), 6 atoms in the conventional cell
Cell: a = 4.067 Å, c = 11.135 Å
Sr ×2 at 0.5000 0.5000 0.2769; neighbours 5 S at 2.90–3.08 Å
Gd ×1 at 0.0000 0.0000 0.0000; neighbours 6 S at 2.73–2.88 Å
S ×2 at 0.0000 0.0000 0.2456; neighbours 1 Gd at 2.73 Å, 4 Sr at 2.90 Å
S ×1 at 0.5000 0.5000 0.0000; neighbours 4 Gd at 2.88 Å, 2 Sr at 3.08 Å
Volume 184.2 Å³ per formula unit, formation energy −2.182 eV/atom

Li5La3Nb2O12
Space group P1 (No. 1), 88 atoms in the conventional cell
Cell: a = 11.012 Å, b = 11.012 Å, c = 11.039 Å, α = 109.59 °, β = 109.57 °, γ = 109.15 °
Li: neighbours 4 to 5 O at 1.79–2.44 Å
La: neighbours 8 O at 2.38–2.75 Å
Nb: neighbours 6 O at 1.93–2.07 Å
O: neighbours 1 to 3 Li at 1.79–2.44 Å, 1 Nb at 1.93–2.07 Å, 2 La at 2.38–2.75 Å
Volume 257.9 Å³ per formula unit, formation energy −3.058 eV/atom